Relaxed crystal structures (calculated, machine-learned potential, ±3 kJ/mol per atom)

### K2BiMoPO8
Space group Ibca (No. 73), 104 atoms in the conventional cell
Cell: a = 7.008 Å, b = 12.384 Å, c = 19.615 Å
K ×16; neighbours 8 O at 2.66–3.21 Å
Bi ×8; neighbours 8 O at 2.34–2.54 Å
Mo ×8; neighbours 4 O at 1.75–1.79 Å
P ×8; neighbours 4 O at 1.53 Å
O ×16; neighbours 1 P at 1.54 Å, 2 Bi at 2.34–2.54 Å, 1 K at 2.96 Å
O ×16; neighbours 1 Mo at 1.79 Å, 1 Bi at 2.41 Å, 2 K at 2.96–3.17 Å
O ×16; neighbours 1 P at 1.53 Å, 1 Bi at 2.43 Å, 2 K at 2.70–2.74 Å
O ×16; neighbours 1 Mo at 1.75 Å, 3 K at 2.66–3.21 Å
Volume 212.8 Å³ per formula unit, formation energy -2732 kJ/mol

### K3Bi2N9O27
Space group P4_332 (No. 212), 164 atoms in the conventional cell
Cell: a = 13.377 Å
K ×12; neighbours 10 O at 2.76–3.11 Å
Bi ×8; neighbours 12 O at 2.46–2.80 Å
N ×12; neighbours 3 O at 1.24–1.28 Å
N ×24; neighbours 3 O at 1.23–1.27 Å
O ×24; neighbours 1 N at 1.24 Å, 1 Bi at 2.80 Å, 1 K at 2.84 Å
O ×12; neighbours 1 N at 1.28 Å, 2 Bi at 2.63 Å
O ×24; neighbours 1 N at 1.27 Å, 1 Bi at 2.46 Å, 1 K at 2.93 Å
O ×24; neighbours 1 N at 1.23 Å, 2 K at 2.76–2.90 Å
O ×24; neighbours 1 N at 1.26 Å, 1 Bi at 2.54 Å, 1 K at 3.11 Å
Volume 598.5 Å³ per formula unit, formation energy -2662 kJ/mol

* * *

Relaxed crystal structure (±0.05 eV per atom)

KNa2Bi
Space group Fm-3m (No. 225), 16 atoms in the conventional cell
Cell: a = 7.814 Å
K ×4 at 0.5000 0.5000 0.5000; neighbours 8 Na at 3.38 Å, 6 Bi at 3.91 Å
Na ×8 at 0.7500 0.7500 0.2500; neighbours 4 Bi at 3.38 Å, 4 K at 3.38 Å, 6 Na at 3.91 Å
Bi ×4 at 0.0000 0.0000 0.0000; neighbours 8 Na at 3.38 Å, 6 K at 3.91 Å
Volume 119.3 Å³ per formula unit, formation energy -1.96 eV per formula unit